# Crystal structures (calculated, machine-learned potential, ±1.2 kcal/mol per atom)

LiMn2P3O12
Space group Pc (No. 7), 72 atoms in the conventional cell
Cell: a = 8.054 Å, b = 8.354 Å, c = 13.970 Å, β = 125.10 °
Li ×2 at 0.9979 0.0399 0.3203
Li ×2 at 0.3795 0.3532 0.8060
Mn ×2 at 0.6325 0.7795 0.8864
Mn ×2 at 0.3646 0.2778 0.6092
Mn ×2 at 0.1301 0.7165 0.3843
Mn ×2 at 0.8686 0.2235 0.1163
P ×2 at 0.5481 0.4966 0.5121
P ×2 at 0.2576 0.3643 0.1483
P ×2 at 0.9657 0.6307 0.8564
P ×2 at 0.7434 0.8672 0.3539
P ×2 at 0.0294 0.1364 0.6420
P ×2 at 0.4596 0.0009 0.9921
O ×2 at 0.1835 0.3127 0.4523
O ×2 at 0.4571 0.0747 0.3907
O ×2 at 0.6198 0.8715 0.5574
O ×2 at 0.8864 0.1707 0.8167
O ×2 at 0.5090 0.3842 0.4145
O ×2 at 0.9776 0.4660 0.8142
O ×2 at 0.1575 0.3275 0.0198
O ×2 at 0.8892 0.7517 0.7567
O ×2 at 0.8263 0.6334 0.8967
O ×2 at 0.5453 0.4222 0.6108
O ×2 at 0.3808 0.6232 0.4416
O ×2 at 0.1164 0.3228 0.1845
O ×2 at 0.4925 0.1186 0.5846
O ×2 at 0.7265 0.9500 0.8411
O ×2 at 0.8437 0.1786 0.9803
O ×2 at 0.1236 0.7501 0.2479
O ×2 at 0.0143 0.0285 0.1856
O ×2 at 0.2475 0.9249 0.4358
O ×2 at 0.5451 0.2270 0.7767
O ×2 at 0.8141 0.8096 0.0467
O ×2 at 0.4548 0.7296 0.7244
O ×2 at 0.1696 0.8647 0.1014
O ×2 at 0.7534 0.4241 0.0646
O ×2 at 0.2866 0.4518 0.6636
Volume 192.3 Å³ per formula unit, formation energy -934 kcal/mol

CrBiO3
Space group C2/c (No. 15), 40 atoms in the conventional cell
Cell: a = 9.433 Å, b = 5.468 Å, c = 9.580 Å, β = 108.42 °
Cr ×4 at 0.2500 0.7500 0.0000
Cr ×4 at 0.5000 0.2618 0.2500
Bi ×8 at 0.6333 0.2898 0.6310
O ×8 at 0.8554 0.9737 0.6589
O ×8 at 0.6550 0.9690 0.8680
O ×8 at 0.5868 0.6960 0.5869
Volume 58.6 Å³ per formula unit, formation energy -203 kcal/mol

CaPtSb
Space group Pnma (No. 62), 12 atoms in the conventional cell
Cell: a = 7.302 Å, b = 4.563 Å, c = 7.834 Å
Ca ×4 at 0.4931 0.7500 0.6976
Sb ×4 at 0.8132 0.7500 0.4092
Pt ×4 at 0.3031 0.2500 0.9151
Volume 65.3 Å³ per formula unit, formation energy -69 kcal/mol

NbCo3
Space group P6_3/mmc (No. 194), 8 atoms in the conventional cell
Cell: a = 5.168 Å, c = 4.148 Å
Nb ×2 at 0.6667 0.3333 0.2500
Co ×6 at 0.3172 0.1586 0.7500
Volume 48.0 Å³ per formula unit, formation energy -17 kcal/mol

H3NO
Space group P2_12_12_1 (No. 19), 20 atoms in the conventional cell
Cell: a = 4.039 Å, b = 4.295 Å, c = 7.977 Å
H ×4 at 0.1003 0.9522 0.1632
H ×4 at 0.8889 0.4466 0.9876
H ×4 at 0.5080 0.5285 0.2847
N ×4 at 0.3003 0.0888 0.1324
O ×4 at 0.2113 0.4042 0.1544
Volume 34.6 Å³ per formula unit, formation energy -36 kcal/mol

CaMgSiO4
Space group Pnma (No. 62), 28 atoms in the conventional cell
Cell: a = 11.072 Å, b = 6.342 Å, c = 4.799 Å
Ca ×4 at 0.7239 0.7500 0.0219
Mg ×4 at 0.0000 0.0000 0.0000
Si ×4 at 0.5805 0.2500 0.0892
O ×8 at 0.6466 0.4554 0.2281
O ×4 at 0.0518 0.7500 0.7477
O ×4 at 0.9228 0.7500 0.2530
Volume 84.2 Å³ per formula unit, formation energy -542 kcal/mol